# Crystal structure (computed, ±0.03 eV per atom)

Li2AgF5
Space group C2/c (No. 15), 32 atoms in the conventional cell
Cell: a = 9.908 Å, b = 5.127 Å, c = 7.956 Å, β = 111.71 °
Li ×8 at 0.1364 0.4859 0.7215
Ag ×4 at 0.5000 0.5000 0.0000
F ×8 at 0.1022 0.6963 0.9784
F ×8 at 0.3240 0.6655 0.3406
F ×4 at 0.0000 0.2765 0.7500
Volume 93.9 Å³ per formula unit, formation energy -16.38 eV per formula unit